## Relaxed crystal structures (computed, from a machine-learned potential, ±0.03 eV per atom)

Na6La3TaSi2P4O24
Space group P1 (No. 1), 40 atoms in the conventional cell
Cell: a = 9.056 Å, b = 9.067 Å, c = 9.071 Å, α = 118.61 °, β = 90.02 °, γ = 119.45 °
Na ×1 at 0.5003 0.0094 0.9918; neighbours 7 O at 2.28–3.05 Å
Na ×1 at 0.9816 0.0088 0.4889; neighbours 6 O at 2.34–2.89 Å
Na ×1 at 0.2425 0.8329 0.5682; neighbours 7 O at 2.27–2.84 Å
Na ×1 at 0.7856 0.1801 0.3899; neighbours 7 O at 2.30–2.85 Å
Na ×1 at 0.1126 0.8320 0.1028; neighbours 8 O at 2.23–2.97 Å
Na ×1 at 0.8951 0.2024 0.9229; neighbours 6 O at 2.36–2.81 Å
La ×1 at 0.6405 0.3415 0.8471; neighbours 8 O at 2.28–3.00 Å
La ×1 at 0.3852 0.7087 0.1667; neighbours 9 O at 2.38–3.15 Å
La ×1 at 0.1811 0.3204 0.3323; neighbours 7 O at 2.29–2.80 Å
Ta ×1 at 0.8396 0.6770 0.6483; neighbours 6 O at 1.90–2.08 Å
Si ×1 at 0.9313 0.5146 0.2566; neighbours 4 O at 1.60–1.70 Å
Si ×1 at 0.0736 0.5120 0.7548; neighbours 4 O at 1.61–1.72 Å
P ×1 at 0.1975 0.1388 0.9319; neighbours 4 O at 1.51–1.59 Å
P ×1 at 0.7461 0.8034 0.0609; neighbours 4 O at 1.51–1.58 Å
P ×1 at 0.5879 0.8365 0.5611; neighbours 4 O at 1.52–1.57 Å
P ×1 at 0.4603 0.1748 0.4392; neighbours 4 O at 1.50–1.59 Å
O ×1 at 0.5967 0.9921 0.7398; neighbours 1 P at 1.52 Å, 3 Na at 2.36–2.84 Å, 1 La at 2.64 Å
O ×1 at 0.9019 0.6600 0.4434; neighbours 1 Si at 1.70 Å, 1 Ta at 1.90 Å, 2 Na at 2.61–2.68 Å
O ×1 at 0.4624 0.0511 0.2545; neighbours 1 P at 1.51 Å, 3 Na at 2.28–2.66 Å, 1 La at 2.50 Å
O ×1 at 0.0786 0.3500 0.5758; neighbours 1 Si at 1.61 Å, 1 La at 2.34 Å, 2 Na at 2.40–2.44 Å
O ×1 at 0.2096 0.3396 0.0337; neighbours 1 P at 1.54 Å, 1 Na at 2.45 Å, 2 La at 2.47–2.80 Å
O ×1 at 0.2114 0.0846 0.0627; neighbours 1 P at 1.51 Å, 2 Na at 2.23–3.01 Å, 1 La at 2.49 Å
O ×1 at 0.6120 0.6179 0.0665; neighbours 1 P at 1.54 Å, 2 La at 2.48–2.58 Å
O ×1 at 0.7817 0.7060 0.8793; neighbours 1 P at 1.58 Å, 1 Ta at 2.08 Å, 1 La at 2.75 Å, 1 Na at 2.97 Å
O ×1 at 0.7524 0.3709 0.0943; neighbours 1 Si at 1.60 Å, 1 La at 2.30 Å, 2 Na at 2.47–2.56 Å
O ×1 at 0.6591 0.7253 0.5946; neighbours 1 P at 1.57 Å, 1 Ta at 2.00 Å
O ×1 at 0.2551 0.6775 0.9173; neighbours 1 Si at 1.61 Å, 1 La at 2.38 Å, 2 Na at 2.43 Å
O ×1 at 0.3122 0.2076 0.4463; neighbours 1 P at 1.50 Å, 1 La at 2.39 Å, 2 Na at 2.78–2.89 Å
O ×1 at 0.1105 0.6729 0.2405; neighbours 1 Si at 1.62 Å, 2 Na at 2.31–2.56 Å, 1 La at 2.48 Å
O ×1 at 0.3910 0.6730 0.4417; neighbours 1 P at 1.55 Å, 1 Na at 2.36 Å, 2 La at 2.41–2.67 Å
O ×1 at 0.9108 0.4009 0.8163; neighbours 1 Si at 1.61 Å, 1 La at 2.28 Å, 2 Na at 2.37–2.93 Å
O ×1 at 0.6487 0.3871 0.5404; neighbours 1 P at 1.59 Å, 1 Ta at 1.98 Å, 1 Na at 2.60 Å, 1 La at 3.00 Å
O ×1 at 0.9664 0.3727 0.2884; neighbours 1 Si at 1.61 Å, 1 La at 2.29 Å, 2 Na at 2.30–2.81 Å
O ×1 at 0.6877 0.9216 0.4576; neighbours 1 P at 1.52 Å, 2 Na at 2.35–2.45 Å, 1 La at 2.85 Å
O ×1 at 0.0180 0.6428 0.7047; neighbours 1 Si at 1.72 Å, 1 Ta at 1.90 Å, 1 Na at 2.69 Å
O ×1 at 0.4578 0.0770 0.5366; neighbours 1 P at 1.52 Å, 1 Na at 2.27 Å, 2 La at 2.46–3.15 Å
O ×1 at 0.3282 0.1360 0.8295; neighbours 1 P at 1.51 Å, 2 Na at 2.33–3.05 Å, 1 La at 2.46 Å
O ×1 at 0.0045 0.9815 0.7919; neighbours 1 P at 1.59 Å, 1 Ta at 2.01 Å, 2 Na at 2.47–2.89 Å
O ×1 at 0.6583 0.9123 0.0745; neighbours 1 P at 1.51 Å, 2 Na at 2.29–2.45 Å, 1 La at 2.69 Å
O ×1 at 0.9244 0.9458 0.2065; neighbours 1 P at 1.53 Å, 3 Na at 2.34–2.85 Å, 1 La at 2.60 Å
Volume 541.6 Å³ per formula unit, formation energy -118.25 eV per formula unit

Na3La2Ta2SiP5O24
Space group P1 (No. 1), 111 atoms in the conventional cell
Cell: a = 8.880 Å, b = 8.923 Å, c = 22.298 Å, α = 88.34 °, β = 89.18 °, γ = 61.77 °
Na: neighbours 5 to 8 O at 2.19–2.98 Å
La: neighbours 6 to 8 O at 2.17–3.33 Å
Ta: neighbours 6 O at 1.87–2.14 Å
Si: neighbours 4 O at 1.57–1.71 Å
P: neighbours 4 O at 1.48–1.59 Å
O: neighbours 0 to 1 P at 1.48–1.59 Å, 0 to 1 Ta at 1.87–2.14 Å, 0 to 2 Na at 2.19–2.98 Å, 0 to 2 La at 2.17–3.33 Å, 0 to 1 Si at 1.57–1.71 Å
Volume 518.7 Å³ per formula unit, formation energy -106.30 eV per formula unit